## Relaxed crystal structures (computed, machine-learned potential, ±1.2 kcal/mol per atom)

SrLaEuNbO6
Space group P-1 (No. 2), 20 atoms in the conventional cell
Cell: a = 5.855 Å, b = 6.046 Å, c = 8.373 Å, α = 89.98 °, β = 89.65 °, γ = 90.00 °
Sr ×2; neighbours 8 O at 2.48–3.05 Å
La ×1; neighbours 6 O at 2.37–2.40 Å
La ×1; neighbours 6 O at 2.37–2.40 Å
Eu ×2; neighbours 8 O at 2.46–3.05 Å
Nb ×1; neighbours 6 O at 1.99–2.01 Å
Nb ×1; neighbours 6 O at 1.99–2.01 Å
O ×2; neighbours 1 Nb at 1.99 Å, 1 La at 2.37 Å, 2 Sr at 2.49–2.96 Å, 1 Eu at 2.82 Å
O ×2; neighbours 1 Nb at 1.99 Å, 1 La at 2.37 Å, 2 Eu at 2.48–2.99 Å, 1 Sr at 2.80 Å
O ×2; neighbours 1 Nb at 2.01 Å, 1 La at 2.40 Å, 2 Eu at 2.49–3.05 Å, 1 Sr at 2.74 Å
O ×2; neighbours 1 Nb at 2.01 Å, 1 La at 2.40 Å, 2 Sr at 2.51–3.05 Å, 1 Eu at 2.74 Å
O ×2; neighbours 1 Nb at 2.00 Å, 1 La at 2.39 Å, 1 Sr at 2.48 Å, 1 Eu at 2.57 Å
O ×2; neighbours 1 Nb at 2.00 Å, 1 La at 2.39 Å, 1 Eu at 2.46 Å, 1 Sr at 2.58 Å
Volume 148.2 Å³ per formula unit, formation energy -765 kcal/mol

---

NaInSi2O6
Space group C2/c (No. 15), 40 atoms in the conventional cell
Cell: a = 9.875 Å, b = 9.083 Å, c = 5.359 Å, β = 107.48 °
Na ×4; neighbours 8 O at 2.35–2.91 Å
In ×4; neighbours 6 O at 2.07–2.20 Å
Si ×8; neighbours 4 O at 1.59–1.65 Å
O ×8; neighbours 1 Si at 1.59 Å, 1 In at 2.07 Å, 1 Na at 2.35 Å
O ×8; neighbours 2 Si at 1.65 Å, 2 Na at 2.49–2.91 Å
O ×8; neighbours 1 Si at 1.63 Å, 2 In at 2.14–2.20 Å, 1 Na at 2.47 Å
Volume 114.6 Å³ per formula unit, formation energy -639 kcal/mol

---

Ni3Bi
Space group Pm-3m (No. 221), 4 atoms in the conventional cell
Cell: a = 3.785 Å
Ni ×3; neighbours 8 Ni at 2.68 Å, 4 Bi at 2.68 Å
Bi ×1; neighbours 12 Ni at 2.68 Å
Volume 54.2 Å³ per formula unit, formation energy 10 kcal/mol
Same arrangement of atoms: Pr3Er, Mg3Sc, Re3Ir, Ti3Nb

---

Li2NiP2O7
Space group Cmcm (No. 63), 48 atoms in the conventional cell
Cell: a = 12.471 Å, b = 7.273 Å, c = 5.537 Å
Li ×8; neighbours 4 O at 1.86–1.94 Å
Ni ×4; neighbours 5 O at 2.04–2.19 Å
P ×8; neighbours 4 O at 1.48–1.66 Å
O ×4; neighbours 2 P at 1.66 Å, 1 Ni at 2.19 Å
O ×16; neighbours 1 P at 1.52 Å, 1 Li at 1.94 Å, 1 Ni at 2.04 Å
O ×8; neighbours 1 P at 1.48 Å, 2 Li at 1.86 Å
Volume 125.6 Å³ per formula unit, formation energy -654 kcal/mol

---

Nd2Bi
Space group I4/mmm (No. 139), 12 atoms in the conventional cell
Cell: a = 4.525 Å, c = 17.781 Å
Nd ×4; neighbours 12 Nd at 3.20–4.53 Å, 4 Bi at 3.34 Å
Nd ×4; neighbours 5 Bi at 3.25–3.28 Å, 12 Nd at 3.90–4.53 Å
Bi ×4; neighbours 9 Nd at 3.25–3.34 Å
Volume 91.0 Å³ per formula unit, formation energy -61 kcal/mol
Same arrangement of atoms: Ce2Sb, Nd2Sb, Pr2Bi, Sm2Sb

---

KTeO3
Space group Pm-3m (No. 221), 5 atoms in the conventional cell
Cell: a = 4.054 Å
K ×1; neighbours 12 O at 2.87 Å
Te ×1; neighbours 6 O at 2.03 Å
O ×3; neighbours 2 Te at 2.03 Å, 4 K at 2.87 Å
Volume 66.6 Å³ per formula unit, formation energy -159 kcal/mol
Same arrangement of atoms: RbHoO3, SrRuO3, ThMoO3, CsHgF3


## Relaxed crystal structures (±0.03 eV/atom)

### TlVPO6
Space group Pbca (No. 61), 72 atoms in the conventional cell
Cell: a = 6.838 Å, b = 8.988 Å, c = 16.967 Å
Tl ×8 at 0.7726 0.7284 0.5912
V ×8 at 0.5010 0.9599 0.7428
P ×8 at 0.2152 0.0468 0.5980
O ×8 at 0.1671 0.2076 0.5741
O ×8 at 0.2310 0.9927 0.5127
O ×8 at 0.4090 0.0346 0.6429
O ×8 at 0.4938 0.7833 0.7326
O ×8 at 0.7350 0.0129 0.7228
O ×8 at 0.5495 0.9734 0.8556
Volume 130.4 Å³ per formula unit, formation energy -1.917 eV/atom

### MgCd2Cu2V2O8
Space group C2/m (No. 12), 30 atoms in the conventional cell
Cell: a = 9.729 Å, b = 5.860 Å, c = 6.632 Å, β = 91.10 °
Mg ×2 at 0.5000 0.0000 0.0000
V ×4 at 0.3342 0.0000 0.2864
Cd ×2 at 0.0000 0.0000 0.5000
Cd ×2 at 0.5000 0.5000 0.0000
Cu ×4 at 0.7386 0.0000 0.2280
O ×4 at 0.2337 0.0000 0.4983
O ×4 at 0.7444 0.0000 0.9499
O ×8 at 0.4695 0.2258 0.2357
Volume 189.0 Å³ per formula unit, formation energy -1.622 eV/atom

### Ba3PbS4O16
Space group Pm (No. 6), 24 atoms in the conventional cell
Cell: a = 7.059 Å, b = 5.395 Å, c = 8.709 Å, β = 90.30 °
Ba ×1 at 0.8407 0.5000 0.8152
Ba ×1 at 0.3401 0.0000 0.6792
Ba ×1 at 0.1603 0.0000 0.1816
Pb ×1 at 0.6637 0.5000 0.3130
S ×1 at 0.6860 0.0000 0.0725
S ×1 at 0.8123 0.0000 0.5592
S ×1 at 0.3111 0.5000 0.9353
S ×1 at 0.1896 0.5000 0.4345
O ×1 at 0.5494 0.0000 0.1991
O ×1 at 0.9401 0.0000 0.6938
O ×1 at 0.4522 0.5000 0.8115
O ×1 at 0.0425 0.5000 0.3133
O ×2 at 0.8086 0.2234 0.0881
O ×2 at 0.6888 0.7768 0.5682
O ×2 at 0.1884 0.7215 0.9174
O ×2 at 0.3117 0.2788 0.4154
O ×1 at 0.5959 0.0000 0.9211
O ×1 at 0.9154 0.0000 0.4154
O ×1 at 0.3978 0.5000 0.0882
O ×1 at 0.1080 0.5000 0.5887
Volume 331.7 Å³ per formula unit, formation energy -2.329 eV/atom